Coordination of Zn by N alone, 342 crystal sites (calculated, from a machine-learned potential)

| neighbours | share |
| --- | --- |
| 2 | 6% |
| 3 | 29% |
| 4 | 58% |
| 5 | 3% |
| 6 | 4% |
| other | 1% |

* * *

Coordination of Zn by O alone, 7996 crystal sites

{"neighbours": "6", "share": "41%"}
{"neighbours": "4", "share": "35%"}
{"neighbours": "5", "share": "22%"}
{"neighbours": "other", "share": "2%"}

* * *

Coordination of Zn by Se alone, 149 crystal sites

| neighbours | share |
| --- | --- |
| 4 | 98% |
| other | 2% |